## Relaxed crystal structures (calculated, from a machine-learned potential, ±4 kJ/mol per atom)

Ba4USe6
Space group R-3c (No. 167), 66 atoms in the conventional cell
Cell: a = 12.589 Å, c = 15.612 Å
Ba ×18 at 0.0424 0.7091 0.0833; neighbours 8 Se at 3.35–3.51 Å
Ba ×6 at 0.0000 0.0000 0.7500; neighbours 6 Se at 3.23 Å
U ×6 at 0.0000 0.0000 0.0000; neighbours 6 Se at 2.83 Å
Se ×36 at 0.1664 0.1956 0.8948; neighbours 1 U at 2.83 Å, 5 Ba at 3.23–3.51 Å
Volume 357.1 Å³ per formula unit, formation energy -2330 kJ/mol
Same arrangement of atoms: Cs4PbBr6, Ca4PdO6, Rb4TmI6, Sr4PtO6

---

BaU2Se5
Space group P2_1/c (No. 14), 32 atoms in the conventional cell
Cell: a = 8.760 Å, b = 7.825 Å, c = 12.263 Å, β = 90.51 °
Ba ×4 at 0.5079 0.5547 0.8313; neighbours 9 Se at 3.19–3.63 Å
U ×4 at 0.0023 0.5245 0.8198; neighbours 8 Se at 2.88–3.12 Å
U ×4 at 0.2463 0.5705 0.5090; neighbours 8 Se at 2.81–3.87 Å
Se ×4 at 0.0430 0.1643 0.9010; neighbours 4 U at 2.87–3.01 Å
Se ×4 at 0.2103 0.9525 0.5018; neighbours 3 U at 2.88–3.01 Å, 2 Ba at 3.29–3.36 Å
Se ×4 at 0.2180 0.3370 0.6882; neighbours 3 U at 2.87–3.12 Å, 2 Ba at 3.27–3.51 Å
Se ×4 at 0.2266 0.8117 0.7839; neighbours 4 U at 2.89–3.87 Å, 2 Ba at 3.23–3.33 Å
Se ×4 at 0.5393 0.6796 0.5730; neighbours 2 U at 2.81–2.90 Å, 3 Ba at 3.19–3.63 Å
Volume 210.1 Å³ per formula unit, formation energy -1414 kJ/mol

---

BaVSe3
Space group Cmc2_1 (No. 36), 20 atoms in the conventional cell
Cell: a = 7.065 Å, b = 11.836 Å, c = 5.816 Å
Ba ×4 at 0.0000 0.8410 0.7522; neighbours 12 Se at 3.41–3.64 Å
V ×4 at 0.0000 0.5272 0.4896; neighbours 6 Se at 2.30–2.75 Å
Se ×4 at 0.0000 0.3268 0.7283; neighbours 2 V at 2.30–2.75 Å, 4 Ba at 3.41–3.64 Å
Se ×8 at 0.7467 0.9132 0.2650; neighbours 2 V at 2.47–2.56 Å, 4 Ba at 3.42–3.58 Å
Volume 121.6 Å³ per formula unit, formation energy -685 kJ/mol